Crystal structures (calculated, ±1.2 kcal/mol per atom)

Sr5As3O13
Space group P6_3/m (No. 176), 42 atoms in the conventional cell
Cell: a = 10.016 Å, c = 7.374 Å
Sr ×4 at 0.6667 0.3333 0.9987; neighbours 9 O at 2.56–2.94 Å
Sr ×6 at 0.7533 0.0100 0.7500; neighbours 7 O at 2.48–2.83 Å
As ×6 at 0.5999 0.6329 0.7500; neighbours 4 O at 1.68 Å
O ×6 at 0.4055 0.5328 0.7500; neighbours 1 As at 1.69 Å, 3 Sr at 2.48–2.59 Å
O ×6 at 0.6744 0.5152 0.7500; neighbours 1 As at 1.68 Å, 3 Sr at 2.56–2.83 Å
O ×12 at 0.6545 0.7480 0.9333; neighbours 1 As at 1.68 Å, 3 Sr at 2.49–2.94 Å
O ×2 at 0.0000 0.0000 0.7500; neighbours 3 Sr at 2.52 Å
Volume 320.3 Å³ per formula unit, formation energy -1259 kcal/mol
Same arrangement of atoms: Ca5V3O13, Ca5P3O13, Nd5Si3O13, Sr5P3O13

In3As
Space group Pm-3m (No. 221), 4 atoms in the conventional cell
Cell: a = 4.584 Å
In ×3 at 0.0000 0.5000 0.5000; neighbours 8 In at 3.24 Å, 4 As at 3.24 Å
As ×1 at 0.0000 0.0000 0.0000; neighbours 12 In at 3.24 Å
Volume 96.3 Å³ per formula unit, formation energy 8 kcal/mol
Same arrangement of atoms: Ti3Au, Sn3Sb, LiHg3, Tb3Np

MgMn6O4F8
Space group P1 (No. 1), 19 atoms in the conventional cell
Cell: a = 5.094 Å, b = 5.878 Å, c = 7.761 Å, α = 85.47 °, β = 85.91 °, γ = 85.31 °
Mg ×1 at 0.4729 0.5177 0.4917; neighbours 3 F at 1.96–2.07 Å, 3 O at 1.99–2.13 Å
Mn ×1 at 0.4862 0.4996 0.0086; neighbours 2 O at 2.07–2.24 Å, 4 F at 2.12–2.27 Å
Mn ×1 at 0.6485 0.8437 0.6887; neighbours 3 O at 1.85–1.89 Å, 1 F at 2.01 Å
Mn ×1 at 0.4645 0.1146 0.3186; neighbours 4 F at 2.07–2.52 Å, 2 O at 2.11–2.13 Å
Mn ×1 at 0.9693 0.3473 0.6767; neighbours 2 O at 1.81–1.91 Å, 4 F at 1.95–2.18 Å
Mn ×1 at 0.9821 0.6454 0.3031; neighbours 2 O at 2.04–2.23 Å, 4 F at 2.07–2.35 Å
Mn ×1 at 0.0206 0.0122 0.9820; neighbours 5 F at 2.07–2.17 Å, 1 O at 2.08 Å
O ×1 at 0.8507 0.0710 0.7457; neighbours 3 Mn at 1.81–2.08 Å
O ×1 at 0.6471 0.5230 0.7323; neighbours 3 Mn at 1.89–2.24 Å, 1 Mg at 2.13 Å
O ×1 at 0.6443 0.8228 0.4511; neighbours 3 Mn at 1.86–2.23 Å, 1 Mg at 2.05 Å
O ×1 at 0.3382 0.4663 0.2639; neighbours 1 Mg at 1.99 Å, 3 Mn at 2.04–2.13 Å
F ×1 at 0.8063 0.3469 0.4241; neighbours 1 Mg at 1.96 Å, 3 Mn at 2.15–2.52 Å
F ×1 at 0.8311 0.6997 0.0611; neighbours 3 Mn at 2.07–2.27 Å
F ×1 at 0.6813 0.1795 0.0872; neighbours 3 Mn at 2.07–2.12 Å
F ×1 at 0.3156 0.2128 0.5784; neighbours 2 Mn at 2.00–2.21 Å, 1 Mg at 2.07 Å
F ×1 at 0.3813 0.8459 0.8929; neighbours 3 Mn at 2.01–2.20 Å
F ×1 at 0.1226 0.6293 0.5865; neighbours 2 Mn at 1.95–2.35 Å, 1 Mg at 1.96 Å
F ×1 at 0.1551 0.9591 0.2310; neighbours 3 Mn at 2.07–2.13 Å
F ×1 at 0.1683 0.3359 0.9095; neighbours 3 Mn at 2.12–2.17 Å
Volume 230.4 Å³ per formula unit, formation energy -1153 kcal/mol

Ca3VN3
Space group Cmcm (No. 63), 28 atoms in the conventional cell
Cell: a = 8.503 Å, b = 10.326 Å, c = 5.038 Å
Ca ×8 at 0.2141 0.6159 0.7500; neighbours 5 N at 2.43–2.79 Å
Ca ×4 at 0.0000 0.1088 0.2500; neighbours 5 N at 2.43–2.60 Å
V ×4 at 0.0000 0.6970 0.2500; neighbours 3 N at 1.82 Å
N ×8 at 0.1944 0.3758 0.7500; neighbours 1 V at 1.82 Å, 5 Ca at 2.49–2.79 Å
N ×4 at 0.0000 0.1266 0.7500; neighbours 1 V at 1.82 Å, 5 Ca at 2.43–2.53 Å
Volume 110.6 Å³ per formula unit, formation energy -179 kcal/mol

LiNiNbO4
Space group I2_12_12_1 (No. 24), 28 atoms in the conventional cell
Cell: a = 5.934 Å, b = 6.143 Å, c = 8.398 Å
Li ×4 at 0.0000 0.2500 0.6081; neighbours 4 O at 1.99–2.01 Å
Nb ×4 at 0.9622 0.5000 0.2500; neighbours 6 O at 1.91–2.17 Å
Ni ×4 at 0.2500 0.2563 0.0000; neighbours 6 O at 2.02–2.12 Å
O ×8 at 0.2756 0.2538 0.7479; neighbours 2 Nb at 1.91–2.17 Å, 1 Li at 2.01 Å, 1 Ni at 2.12 Å
O ×8 at 0.5010 0.0204 0.9785; neighbours 1 Nb at 1.94 Å, 1 Li at 1.99 Å, 2 Ni at 2.02–2.09 Å
Volume 76.5 Å³ per formula unit, formation energy -367 kcal/mol

Li3MnP2O8
Space group P-1 (No. 2), 42 atoms in the conventional cell
Cell: a = 7.217 Å, b = 8.067 Å, c = 8.366 Å, α = 61.81 °, β = 81.13 °, γ = 89.70 °
Li ×2 at 0.2910 0.3287 0.9903; neighbours 4 O at 1.87–2.02 Å
Li ×2 at 0.3260 0.0089 0.6479; neighbours 6 O at 1.92–2.48 Å
Li ×1 at 0.5000 0.0000 0.0000; neighbours 4 O at 1.96–2.22 Å
Li ×2 at 0.5726 0.3157 0.3549; neighbours 5 O at 1.88–2.33 Å
Li ×2 at 0.6497 0.3118 0.6830; neighbours 5 O at 1.92–2.43 Å
Mn ×1 at 0.0000 0.0000 0.0000; neighbours 4 O at 1.89 Å
Mn ×2 at 0.9782 0.3282 0.3448; neighbours 6 O at 1.87–2.67 Å
P ×2 at 0.2691 0.0379 0.3254; neighbours 4 O at 1.51–1.56 Å
P ×2 at 0.2220 0.3215 0.6534; neighbours 4 O at 1.51–1.56 Å
P ×2 at 0.2585 0.6743 0.0198; neighbours 4 O at 1.52–1.57 Å
O ×2 at 0.8179 0.1264 0.0811; neighbours 1 P at 1.57 Å, 1 Mn at 1.89 Å, 1 Li at 2.09 Å
O ×2 at 0.4509 0.1243 0.3321; neighbours 1 P at 1.51 Å, 3 Li at 1.88–2.37 Å
O ×2 at 0.1350 0.1975 0.2457; neighbours 1 P at 1.55 Å, 1 Mn at 1.90 Å, 1 Li at 2.02 Å
O ×2 at 0.7418 0.4129 0.1062; neighbours 1 P at 1.52 Å, 2 Li at 1.87–2.03 Å, 1 Mn at 2.67 Å
O ×2 at 0.8037 0.1106 0.4701; neighbours 1 P at 1.56 Å, 1 Mn at 1.91 Å, 2 Li at 1.99–2.33 Å
O ×2 at 0.7097 0.0526 0.7985; neighbours 1 P at 1.51 Å, 2 Li at 1.92–1.96 Å
O ×2 at 0.1301 0.5549 0.2083; neighbours 1 P at 1.55 Å, 1 Mn at 1.87 Å, 1 Li at 2.43 Å
O ×2 at 0.0854 0.2417 0.5828; neighbours 1 P at 1.51 Å, 1 Mn at 2.05 Å, 1 Li at 2.48 Å
O ×2 at 0.1693 0.2213 0.8671; neighbours 1 P at 1.56 Å, 1 Mn at 1.91 Å, 1 Li at 1.93 Å
O ×2 at 0.4207 0.2817 0.5968; neighbours 1 P at 1.52 Å, 3 Li at 1.96–2.13 Å
O ×2 at 0.4471 0.7008 0.0690; neighbours 1 P at 1.53 Å, 3 Li at 1.92–2.22 Å
O ×2 at 0.7822 0.4627 0.4155; neighbours 1 P at 1.56 Å, 1 Mn at 1.97 Å, 2 Li at 2.05–2.19 Å
Volume 141.0 Å³ per formula unit, formation energy -815 kcal/mol

* * *

Crystal structures (±0.05 eV per atom)

### Na15SnGe8P
Space group Cmcm (No. 63), 100 atoms in the conventional cell
Cell: a = 17.409 Å, b = 12.809 Å, c = 11.118 Å
Na ×16 at 0.6303 0.0872 0.6165
Na ×8 at 0.5837 0.3516 0.7500
Na ×8 at 0.4066 0.6033 0.7500
Na ×8 at 0.5000 0.7503 0.4961
Na ×16 at 0.1893 0.8682 0.5024
Na ×4 at 0.5000 0.0683 0.2500
Sn ×4 at 0.5000 0.5000 0.5000
Ge ×8 at 0.7458 0.2424 0.7500
Ge ×8 at 0.2495 0.0536 0.2500
Ge ×16 at 0.6468 0.8369 0.6364
P ×4 at 0.5000 0.1555 0.7500
Volume 619.7 Å³ per formula unit, formation energy -5.36 eV per formula unit

### Na2Ba6Nb2V2O17
Space group C2 (No. 5), 58 atoms in the conventional cell
Cell: a = 10.109 Å, b = 5.834 Å, c = 14.741 Å, β = 90.04 °
Ba ×4 at 0.3336 0.9927 0.6526
Ba ×4 at 0.1676 0.5004 0.8135
Ba ×2 at 0.0000 0.9933 0.5000
Ba ×2 at 0.5000 0.5383 0.0000
Na ×4 at 0.0004 0.9961 0.7489
Nb ×4 at 0.1667 0.4929 0.5864
V ×4 at 0.3341 0.0045 0.8958
O ×4 at 0.1761 0.0129 0.8533
O ×4 at 0.4133 0.7801 0.8436
O ×4 at 0.4135 0.2520 0.8641
O ×2 at 0.0000 0.4972 0.5000
O ×4 at 0.2502 0.2475 0.4983
O ×4 at 0.3229 0.4901 0.6576
O ×4 at 0.0881 0.7246 0.6592
O ×4 at 0.0890 0.2554 0.6551
O ×4 at 0.3350 0.9551 0.0093
Volume 434.7 Å³ per formula unit, formation energy -88.16 eV per formula unit

### PrNi9Ge4
Space group I4/mcm (No. 140), 56 atoms in the conventional cell
Cell: a = 7.905 Å, c = 11.700 Å
Pr ×4 at 0.5000 0.5000 0.2500
Ni ×16 at 0.1248 0.6248 0.1815
Ni ×4 at 0.0000 0.5000 0.5000
Ni ×16 at 0.5684 0.7037 0.0000
Ge ×16 at 0.6734 0.1734 0.1220
Volume 182.8 Å³ per formula unit, formation energy -6.48 eV per formula unit